## Crystal structure (calculated, ±0.7 kcal/mol per atom)

MgNd2S4
Space group P-1 (No. 2), 28 atoms in the conventional cell
Cell: a = 7.067 Å, b = 10.025 Å, c = 10.568 Å, α = 63.90 °, β = 83.33 °, γ = 76.80 °
Nd ×2 at 0.1867 0.3434 0.2791; neighbours 7 S at 2.71–3.77 Å
Nd ×2 at 0.7699 0.9215 0.9434; neighbours 7 S at 2.74–3.48 Å
Nd ×2 at 0.2598 0.9181 0.6502; neighbours 7 S at 2.77–3.02 Å
Nd ×2 at 0.1874 0.3455 0.6685; neighbours 7 S at 2.77–3.13 Å
Mg ×2 at 0.3028 0.7680 0.3916; neighbours 5 S at 2.48–2.63 Å
Mg ×2 at 0.7224 0.4814 0.0784; neighbours 5 S at 2.52–2.65 Å
S ×2 at 0.9913 0.6297 0.0559; neighbours 2 Mg at 2.60–2.65 Å, 4 Nd at 2.77–3.77 Å
S ×2 at 0.9063 0.9410 0.1732; neighbours 4 Nd at 2.81 Å
S ×2 at 0.4091 0.1802 0.5172; neighbours 1 Mg at 2.59 Å, 4 Nd at 2.76–3.02 Å
S ×2 at 0.2121 0.6364 0.6612; neighbours 2 Mg at 2.52–2.63 Å, 3 Nd at 2.80–2.93 Å
S ×2 at 0.2064 0.5489 0.3844; neighbours 1 Mg at 2.48 Å, 3 Nd at 2.77–2.80 Å
S ×2 at 0.1533 0.0408 0.3492; neighbours 1 Mg at 2.55 Å, 4 Nd at 2.85–2.98 Å
S ×2 at 0.5111 0.1920 0.8387; neighbours 1 Mg at 2.54 Å, 3 Nd at 2.74–2.86 Å
S ×2 at 0.5057 0.6992 0.8872; neighbours 2 Mg at 2.55–2.57 Å, 3 Nd at 2.71–3.48 Å
Volume 163.6 Å³ per formula unit, formation energy -335 kcal/mol